Crystal structures (calculated, ±1.2 kcal/mol per atom)

### Ca2PH
Space group P4/mmm (No. 123), 4 atoms in the conventional cell
Cell: a = 4.651 Å, c = 3.787 Å
Ca ×2 at 0.0000 0.5000 0.5000
P ×1 at 0.0000 0.0000 0.0000
H ×1 at 0.5000 0.5000 0.5000
Volume 81.9 Å³ per formula unit, formation energy −91 kcal/mol

---

### Ag2Cr3NbS8
Space group Pmc2_1 (No. 26), 28 atoms in the conventional cell
Cell: a = 3.448 Å, b = 13.016 Å, c = 11.072 Å
Nb ×2 at 0.5000 0.3596 0.9165
Cr ×2 at 0.5000 0.8754 0.9416
Cr ×2 at 0.0000 0.6601 0.0542
Cr ×2 at 0.0000 0.1574 0.0836
Ag ×2 at 0.5000 0.0659 0.7560
Ag ×2 at 0.5000 0.4377 0.2552
S ×2 at 0.0000 0.4808 0.9785
S ×2 at 0.5000 0.0491 0.0161
S ×2 at 0.5000 0.6943 0.9172
S ×2 at 0.0000 0.8372 0.0891
S ×2 at 0.0000 0.2268 0.8817
S ×2 at 0.5000 0.2816 0.1194
S ×2 at 0.0000 0.9046 0.7928
S ×2 at 0.5000 0.6173 0.1981
Volume 248.4 Å³ per formula unit, formation energy −228 kcal/mol

---

### MgAgAl
Space group Amm2 (No. 38), 24 atoms in the conventional cell
Cell: a = 8.770 Å, b = 5.429 Å, c = 9.120 Å
Mg ×4 at 0.3184 0.5000 0.8315
Mg ×4 at 0.1944 0.5000 0.1636
Al ×2 at 0.5000 0.5000 0.3416
Al ×4 at 0.0000 0.2574 0.9126
Al ×2 at 0.0000 0.5000 0.6674
Ag ×4 at 0.2405 0.5000 0.4913
Ag ×4 at 0.5000 0.7471 0.0966
Volume 54.3 Å³ per formula unit, formation energy −8 kcal/mol

---

### Na5Sn2
Space group R-3m (No. 166), 21 atoms in the conventional cell
Cell: a = 5.395 Å, c = 22.110 Å
Na ×3 at 0.0000 0.0000 0.5000
Na ×6 at 0.0000 0.0000 0.6447
Na ×6 at 0.3333 0.6667 0.4539
Sn ×6 at 0.3333 0.6667 0.5996
Volume 185.7 Å³ per formula unit, formation energy −33 kcal/mol

---

### Dy6MnBi2
Space group P-62m (No. 189), 9 atoms in the conventional cell
Cell: a = 8.216 Å, c = 4.199 Å
Dy ×3 at 0.2372 0.2372 0.5000
Dy ×3 at 0.6022 0.6022 0.0000
Mn ×1 at 0.0000 0.0000 0.0000
Bi ×2 at 0.6667 0.3333 0.5000
Volume 245.5 Å³ per formula unit, formation energy −110 kcal/mol

---

### Mg14CrBiO16
Space group Pm (No. 6), 32 atoms in the conventional cell
Cell: a = 8.241 Å, b = 4.101 Å, c = 10.030 Å, β = 92.32 °
Mg ×1 at 0.0000 0.5000 0.5175
Mg ×1 at 0.4902 0.5000 0.0140
Mg ×1 at 0.0121 0.0000 0.2240
Mg ×1 at 0.9806 0.0000 0.7307
Mg ×1 at 0.4996 0.0000 0.2327
Mg ×1 at 0.4896 0.0000 0.8090
Mg ×1 at 0.2402 0.0000 0.9855
Mg ×1 at 0.2451 0.0000 0.4704
Mg ×1 at 0.7488 0.0000 0.0100
Mg ×1 at 0.7768 0.0000 0.4259
Mg ×1 at 0.2563 0.5000 0.2275
Mg ×1 at 0.2372 0.5000 0.7469
Mg ×1 at 0.7573 0.5000 0.2264
Mg ×1 at 0.7398 0.5000 0.7978
Cr ×1 at 0.9985 0.5000 0.0090
Bi ×1 at 0.5430 0.5000 0.5318
O ×1 at 0.2406 0.5000 0.0170
O ×1 at 0.2446 0.5000 0.5339
O ×1 at 0.7512 0.5000 0.0097
O ×1 at 0.7772 0.5000 0.4315
O ×1 at 0.2526 0.0000 0.2639
O ×1 at 0.2352 0.0000 0.7802
O ×1 at 0.7603 0.0000 0.2260
O ×1 at 0.7397 0.0000 0.7989
O ×1 at 0.0007 0.0000 0.0179
O ×1 at 0.9997 0.0000 0.5103
O ×1 at 0.4911 0.0000 0.0127
O ×1 at 0.5178 0.0000 0.4459
O ×1 at 0.0122 0.5000 0.2429
O ×1 at 0.9773 0.5000 0.7263
O ×1 at 0.5032 0.5000 0.2158
O ×1 at 0.4820 0.5000 0.8078
Volume 338.7 Å³ per formula unit, formation energy −2005 kcal/mol

---

Crystal structures (±0.05 eV per atom)

### V4O3F9
Space group P1 (No. 1), 32 atoms in the conventional cell
Cell: a = 5.130 Å, b = 5.284 Å, c = 16.915 Å, α = 83.38 °, β = 81.47 °, γ = 61.29 °
V ×1; neighbours 4 F at 1.89 Å, 2 O at 1.99–2.00 Å
V ×1; neighbours 4 F at 1.89–1.91 Å, 2 O at 1.99 Å
V ×1; neighbours 2 O at 1.62–2.15 Å, 4 F at 1.91–1.95 Å
V ×1; neighbours 2 O at 1.63–1.97 Å, 4 F at 1.92–1.99 Å
V ×1; neighbours 1 O at 1.62 Å, 5 F at 1.93–2.02 Å
V ×1; neighbours 1 O at 1.63 Å, 5 F at 1.92–2.05 Å
V ×1; neighbours 1 O at 1.63 Å, 5 F at 1.90–2.02 Å
V ×1; neighbours 1 O at 1.63 Å, 5 F at 1.92–1.98 Å
O ×1; neighbours 2 V at 1.63–1.99 Å
O ×1; neighbours 2 V at 1.63–1.99 Å
O ×1; neighbours 2 V at 1.62–2.00 Å
O ×1; neighbours 2 V at 1.62–2.15 Å
O ×1; neighbours 2 V at 1.63–2.00 Å
O ×1; neighbours 2 V at 1.63–1.97 Å
F ×1; neighbours 2 V at 1.89–1.97 Å
F ×1; neighbours 2 V at 1.91–1.95 Å
F ×1; neighbours 2 V at 1.89–1.96 Å
F ×1; neighbours 2 V at 1.92–1.94 Å
F ×1; neighbours 2 V at 1.90–1.95 Å
F ×1; neighbours 2 V at 1.90–1.95 Å
F ×1; neighbours 2 V at 1.90–1.95 Å
F ×1; neighbours 2 V at 1.93 Å
F ×1; neighbours 2 V at 1.91–1.95 Å
F ×1; neighbours 2 V at 1.90–1.95 Å
F ×1; neighbours 2 V at 1.93 Å
F ×1; neighbours 2 V at 1.92–1.94 Å
F ×1; neighbours 2 V at 1.91–1.94 Å
F ×1; neighbours 2 V at 1.91–1.94 Å
F ×1; neighbours 2 V at 1.93–1.99 Å
F ×1; neighbours 2 V at 1.92–2.02 Å
F ×1; neighbours 2 V at 1.98–2.02 Å
F ×1; neighbours 2 V at 1.90–2.05 Å
Volume 198.6 Å³ per formula unit, formation energy -46.96 eV per formula unit

---

### ZnCu2V2O8
Space group P2_1/c (No. 14), 52 atoms in the conventional cell
Cell: a = 6.456 Å, b = 8.277 Å, c = 11.525 Å, β = 90.29 °
V ×4; neighbours 4 O at 1.68–1.75 Å
V ×4; neighbours 4 O at 1.65–1.78 Å
Zn ×4; neighbours 6 O at 2.04–2.26 Å
Cu ×4; neighbours 5 O at 1.91–2.20 Å
Cu ×4; neighbours 4 O at 1.92–1.98 Å
O ×4; neighbours 1 V at 1.74 Å, 1 Cu at 1.91 Å, 1 Zn at 2.04 Å
O ×4; neighbours 1 V at 1.70 Å, 1 Cu at 1.92 Å
O ×4; neighbours 1 V at 1.78 Å, 1 Cu at 2.01 Å, 2 Zn at 2.09–2.26 Å
O ×4; neighbours 1 V at 1.75 Å, 1 Cu at 1.93 Å, 1 Zn at 2.08 Å
O ×4; neighbours 1 V at 1.65 Å, 1 Cu at 1.92 Å
O ×4; neighbours 1 V at 1.75 Å, 2 Cu at 1.94–1.98 Å
O ×4; neighbours 1 V at 1.68 Å, 1 Zn at 2.04 Å, 1 Cu at 2.20 Å
O ×4; neighbours 1 V at 1.71 Å, 1 Cu at 1.96 Å, 1 Zn at 2.09 Å
Volume 154.0 Å³ per formula unit, formation energy -23.59 eV per formula unit

---

### CsCrH18N6Cl4O8
Space group R-3 (No. 148), 114 atoms in the conventional cell
Cell: a = 7.268 Å, c = 27.069 Å
Cs ×3; neighbours 6 O at 3.08 Å, 8 Cl at 3.52–4.24 Å
Cr ×3; neighbours 6 N at 2.07 Å
H ×18; neighbours 1 N at 1.02 Å
H ×18; neighbours 1 N at 1.02 Å
H ×18; neighbours 1 N at 1.02 Å
N ×18; neighbours 3 H at 1.02 Å, 1 Cr at 2.07 Å
Cl ×6; neighbours 4 O at 1.44 Å, 3 Cs at 4.24 Å
Cl ×6; neighbours 1 Cs at 3.52 Å
O ×18; neighbours 1 Cl at 1.44 Å, 1 Cs at 3.08 Å
O ×6; neighbours 1 Cl at 1.44 Å
Volume 412.8 Å³ per formula unit, formation energy -21.47 eV per formula unit

---

### Mn4O3F5
Space group Imm2 (No. 44), 24 atoms in the conventional cell
Cell: a = 6.018 Å, b = 7.063 Å, c = 6.367 Å
Mn ×4; neighbours 3 O at 1.87–1.95 Å, 3 F at 2.03–2.15 Å
Mn ×2; neighbours 1 O at 1.95 Å, 5 F at 2.05–2.09 Å
Mn ×2; neighbours 2 O at 1.91–1.93 Å, 4 F at 2.00 Å
O ×2; neighbours 3 Mn at 1.87–1.95 Å
O ×2; neighbours 3 Mn at 1.91–1.95 Å
O ×2; neighbours 3 Mn at 1.92 Å
F ×8; neighbours 3 Mn at 2.00–2.15 Å
F ×2; neighbours 3 Mn at 2.03–2.05 Å
Volume 135.3 Å³ per formula unit, formation energy -29.62 eV per formula unit

---

### SrAl3P2O14
Space group R-3m (No. 166), 60 atoms in the conventional cell
Cell: a = 6.987 Å, c = 16.882 Å
Sr ×3; neighbours 12 O at 2.68–2.75 Å
Al ×9; neighbours 6 O at 1.85–1.94 Å
P ×6; neighbours 4 O at 1.52–1.61 Å
O ×6; neighbours 1 P at 1.61 Å
O ×18; neighbours 1 P at 1.52 Å, 1 Al at 1.94 Å, 1 Sr at 2.75 Å
O ×18; neighbours 2 Al at 1.85 Å, 1 Sr at 2.68 Å
Volume 237.9 Å³ per formula unit, formation energy -41.87 eV per formula unit

---

### ZnMoN4O8
Space group P1 (No. 1), 14 atoms in the conventional cell
Cell: a = 5.948 Å, b = 6.130 Å, c = 7.609 Å, α = 102.36 °, β = 101.14 °, γ = 118.39 °
Zn ×1; neighbours 4 O at 1.90–2.07 Å
Mo ×1; neighbours 8 O at 1.90–2.05 Å
N ×1; neighbours 1 N at 1.10 Å
N ×1; neighbours 1 N at 1.10 Å
N ×1; neighbours 1 N at 1.10 Å
N ×1; neighbours 1 N at 1.10 Å
O ×1; neighbours 1 O at 1.48 Å, 1 Mo at 1.90 Å
O ×1; neighbours 1 O at 1.45 Å, 1 Zn at 2.02 Å, 1 Mo at 2.05 Å
O ×1; neighbours 1 O at 1.48 Å, 1 Mo at 1.90 Å
O ×1; neighbours 1 O at 1.48 Å, 1 Zn at 1.90 Å, 1 Mo at 2.04 Å
O ×1; neighbours 1 O at 1.48 Å, 1 Mo at 1.99 Å, 1 Zn at 1.99 Å
O ×1; neighbours 1 O at 1.45 Å, 1 Mo at 1.90 Å
O ×1; neighbours 1 O at 1.48 Å, 1 Mo at 2.01 Å, 1 Zn at 2.07 Å
O ×1; neighbours 1 O at 1.48 Å, 1 Mo at 1.93 Å
Volume 223.9 Å³ per formula unit, formation energy -7.02 eV per formula unit